# Crystal structures (calculated, ±1.2 kcal/mol per atom)

LiZnAsO4
Space group R3 (No. 146), 126 atoms in the conventional cell
Cell: a = 14.005 Å, c = 9.345 Å
Li ×9 at 0.1431 0.4591 0.5249; neighbours 4 O at 1.91–1.94 Å
Li ×9 at 0.7869 0.9778 0.3592; neighbours 4 O at 1.91–1.97 Å
Zn ×9 at 0.8070 0.7864 0.5270; neighbours 4 O at 1.93–1.97 Å
Zn ×9 at 0.4553 0.3137 0.3613; neighbours 4 O at 1.94–1.96 Å
As ×9 at 0.0161 0.8034 0.6920; neighbours 4 O at 1.68 Å
As ×9 at 0.4695 0.1192 0.5251; neighbours 4 O at 1.68 Å
O ×9 at 0.8890 0.7874 0.6942; neighbours 1 As at 1.68 Å, 1 Li at 1.91 Å, 1 Zn at 1.93 Å
O ×9 at 0.2536 0.7938 0.7095; neighbours 1 As at 1.68 Å, 1 Li at 1.94 Å, 1 Zn at 1.96 Å
O ×9 at 0.7718 0.2212 0.5274; neighbours 1 As at 1.69 Å, 1 Li at 1.91 Å, 1 Zn at 1.94 Å
O ×9 at 0.3340 0.3434 0.3562; neighbours 1 As at 1.68 Å, 1 Li at 1.92 Å, 1 Zn at 1.94 Å
O ×9 at 0.1263 0.2093 0.5445; neighbours 1 As at 1.68 Å, 1 Li at 1.94 Å, 1 Zn at 1.96 Å
O ×9 at 0.1284 0.2103 0.8413; neighbours 1 As at 1.68 Å, 1 Li at 1.92 Å, 1 Zn at 1.95 Å
O ×9 at 0.3448 0.0053 0.5251; neighbours 1 As at 1.68 Å, 1 Li at 1.91 Å, 1 Zn at 1.95 Å
O ×9 at 0.2109 0.0842 0.3396; neighbours 1 As at 1.69 Å, 1 Li at 1.97 Å, 1 Zn at 1.97 Å
Volume 88.2 Å³ per formula unit, formation energy -311 kcal/mol
Same arrangement of atoms: LiZnVO4, LiMnPO4, LiCuPO4, LiAlVO4

Dy2HgIn
Space group Fm-3m (No. 225), 16 atoms in the conventional cell
Cell: a = 7.384 Å
Dy ×8 at 0.2500 0.2500 0.7500; neighbours 4 Hg at 3.20 Å, 4 In at 3.20 Å, 6 Dy at 3.69 Å
In ×4 at 0.5000 0.0000 0.5000; neighbours 8 Dy at 3.20 Å
Hg ×4 at 0.0000 0.0000 0.5000; neighbours 8 Dy at 3.20 Å
Volume 100.7 Å³ per formula unit, formation energy -57 kcal/mol
Same arrangement of atoms: Tm2RuZn, MgLa2Tl, Ce2ZnHg, LiMg2Ni

Ba2TbZrO6
Space group Pn-3 (No. 201), 40 atoms in the conventional cell, origin choice 2
Cell: a = 8.466 Å
Ba ×2 at 0.2500 0.2500 0.2500; neighbours 12 O at 2.99 Å
Ba ×6 at 0.7500 0.7500 0.2500; neighbours 12 O at 2.90–3.08 Å
Tb ×4 at 0.5000 0.5000 0.5000; neighbours 6 O at 2.15 Å
Zr ×4 at 0.0000 0.0000 0.0000; neighbours 6 O at 2.09 Å
O ×24 at 0.9927 0.0075 0.2467; neighbours 1 Zr at 2.09 Å, 1 Tb at 2.15 Å, 4 Ba at 2.90–3.08 Å
Volume 151.7 Å³ per formula unit, formation energy -808 kcal/mol
Same arrangement of atoms: Ba2PrZrO6, Ba2PrWO6, Ba2SmWO6, Ba2CeZrO6